## Median bond lengths in relaxed crystals (computed, from a machine-learned potential)

| bond | neighbours | average length, median (Å) | average length, middle 80% (Å) | crystals | example |
| --- | --- | --- | --- | --- | --- |
| In(III)–Cl | 6 | 2.49 | 2.48–2.51 | 26 | K2NaInCl6 |